## Crystal structures (computed, from a machine-learned potential, ±0.07 eV/atom)

LuZnSn2
Space group P4/nmm (No. 129), 8 atoms in the conventional cell, origin choice 2
Cell: a = 4.252 Å, c = 9.615 Å
Lu ×2 at 0.7500 0.7500 0.7517; neighbours 8 Sn at 3.07–3.20 Å, 4 Zn at 3.22 Å, 4 Lu at 4.25 Å
Zn ×2 at 0.7500 0.2500 0.5000; neighbours 4 Sn at 2.80 Å, 4 Zn at 3.01 Å, 4 Lu at 3.22 Å
Sn ×2 at 0.7500 0.2500 0.0000; neighbours 4 Sn at 3.01 Å, 4 Lu at 3.20 Å
Sn ×2 at 0.7500 0.7500 0.3105; neighbours 4 Zn at 2.80 Å, 4 Lu at 3.07 Å
Volume 86.9 Å³ per formula unit, formation energy −0.466 eV/atom
Same arrangement of atoms: HoZnSn2, PrAuSb2, CeAuSb2, TmZnSn2

SrLu
Space group P-6m2 (No. 187), 2 atoms in the conventional cell
Cell: a = 3.741 Å, c = 6.330 Å
Sr ×1 at 0.3333 0.6667 0.0000; neighbours 6 Sr at 3.74 Å, 6 Lu at 3.83 Å
Lu ×1 at 0.6667 0.3333 0.5000; neighbours 6 Lu at 3.74 Å, 6 Sr at 3.83 Å
Volume 76.7 Å³ per formula unit, formation energy 0.323 eV/atom
Same arrangement of atoms: SmTh, WRu, PmNd, CeY

Sr3Lu
Space group I4/mmm (No. 139), 8 atoms in the conventional cell
Cell: a = 5.714 Å, c = 11.517 Å
Sr ×4 at 0.0000 0.5000 0.2500; neighbours 8 Sr at 4.04–4.06 Å, 4 Lu at 4.06 Å
Sr ×2 at 0.5000 0.5000 0.0000; neighbours 4 Lu at 4.04 Å, 8 Sr at 4.06 Å
Lu ×2 at 0.0000 0.0000 0.0000; neighbours 12 Sr at 4.04–4.06 Å
Volume 188.0 Å³ per formula unit, formation energy 0.247 eV/atom
Same arrangement of atoms: YbEr3, LiPb3, Mg3Sn, Ho3Zr

LuTa3
Space group P6_3/mmc (No. 194), 8 atoms in the conventional cell
Cell: a = 6.200 Å, c = 4.955 Å
Lu ×2 at 0.3333 0.6667 0.7500; neighbours 12 Ta at 3.10–3.15 Å, 6 Lu at 4.35 Å
Ta ×6 at 0.1517 0.3033 0.2500; neighbours 10 Ta at 2.82–4.09 Å, 4 Lu at 3.10–3.15 Å
Volume 82.5 Å³ per formula unit, formation energy 0.335 eV/atom
Same arrangement of atoms: AcTh3

Tb3Lu
Space group Pm-3m (No. 221), 4 atoms in the conventional cell
Cell: a = 4.966 Å
Tb ×3 at 0.5000 0.0000 0.0000; neighbours 4 Lu at 3.51 Å, 8 Tb at 3.51 Å
Lu ×1 at 0.5000 0.5000 0.5000; neighbours 12 Tb at 3.51 Å
Volume 122.4 Å³ per formula unit, formation energy 0.035 eV/atom
Same arrangement of atoms: Nd3Lu, LiAl3, Eu3Zr, Pd3Sb

LuThTc2
Space group Fm-3m (No. 225), 16 atoms in the conventional cell
Cell: a = 6.848 Å
Lu ×4 at 0.5000 0.5000 0.5000; neighbours 8 Tc at 2.97 Å, 6 Th at 3.42 Å
Th ×4 at 0.5000 0.5000 0.0000; neighbours 8 Tc at 2.97 Å, 6 Lu at 3.42 Å, 12 Th at 4.84 Å
Tc ×8 at 0.2500 0.7500 0.2500; neighbours 4 Th at 2.97 Å, 4 Lu at 2.97 Å, 6 Tc at 3.42 Å
Volume 80.3 Å³ per formula unit, formation energy −0.055 eV/atom
Same arrangement of atoms: ErTaOs2, TbDyIr2, LaAg2Tl, CeAg2In

* * *

## Crystal structures (±6 kJ/mol per atom)

Lu2TcZn
Space group Fm-3m (No. 225), 16 atoms in the conventional cell
Cell: a = 6.795 Å
Lu ×8; neighbours 4 Tc at 2.94 Å, 4 Zn at 2.94 Å, 6 Lu at 3.40 Å
Zn ×4; neighbours 8 Lu at 2.94 Å
Tc ×4; neighbours 8 Lu at 2.94 Å
Volume 78.4 Å³ per formula unit, formation energy −65 kJ/mol
Same arrangement of atoms: Ca2HgGa, Eu2ZnHg, LiAc2Sn, Nd2HgPb

Lu7Te
Space group Cmcm (No. 63), 32 atoms in the conventional cell
Cell: a = 3.713 Å, b = 12.218 Å, c = 19.808 Å
Lu ×8; neighbours 1 Te at 3.18 Å, 13 Lu at 3.31–4.58 Å
Lu ×8; neighbours 2 Te at 3.08 Å, 12 Lu at 3.31–4.41 Å
Lu ×8; neighbours 13 Lu at 3.26–4.58 Å
Lu ×4; neighbours 3 Te at 3.18–3.53 Å, 12 Lu at 3.48–4.41 Å
Te ×4; neighbours 9 Lu at 3.08–3.53 Å
Volume 224.6 Å³ per formula unit, formation energy −278 kJ/mol

Lu11Te4
Space group C2/m (No. 12), 90 atoms in the conventional cell
Cell: a = 30.321 Å, b = 3.925 Å, c = 21.021 Å, β = 102.84 °
Lu ×4; neighbours 4 Te at 3.03–3.12 Å, 11 Lu at 3.41–4.64 Å
Lu ×4; neighbours 2 Te at 3.13–3.33 Å, 12 Lu at 3.35–3.92 Å
Lu ×4; neighbours 4 Te at 3.05 Å, 12 Lu at 3.43–4.46 Å
Lu ×4; neighbours 1 Te at 3.12 Å, 13 Lu at 3.23–4.16 Å
Lu ×4; neighbours 1 Te at 3.15 Å, 13 Lu at 3.21–4.19 Å
Lu ×4; neighbours 3 Te at 3.02–3.09 Å, 12 Lu at 3.32–4.64 Å
Lu ×4; neighbours 2 Te at 3.10–3.13 Å, 12 Lu at 3.29–4.08 Å
Lu ×4; neighbours 4 Te at 3.06–3.10 Å, 11 Lu at 3.41–4.60 Å
Lu ×4; neighbours 5 Te at 3.07–3.81 Å, 12 Lu at 3.49–4.25 Å
Lu ×4; neighbours 4 Te at 3.03–3.41 Å, 11 Lu at 3.34–4.19 Å
Lu ×4; neighbours 3 Te at 3.07 Å, 11 Lu at 3.37–4.06 Å
Lu ×4; neighbours 3 Te at 3.10–3.19 Å, 11 Lu at 3.36–4.46 Å
Lu ×4; neighbours 4 Te at 3.07–3.10 Å, 11 Lu at 3.34–4.39 Å
Lu ×2; neighbours 14 Lu at 3.20–3.93 Å
Lu ×4; neighbours 4 Te at 3.06–3.07 Å, 12 Lu at 3.37–4.39 Å
Lu ×4; neighbours 2 Te at 3.01 Å, 12 Lu at 3.20–4.03 Å
Lu ×4; neighbours 2 Te at 3.10 Å, 12 Lu at 3.32–4.21 Å
Te ×4; neighbours 7 Lu at 3.03–3.10 Å
Te ×4; neighbours 8 Lu at 3.06–3.19 Å
Te ×4; neighbours 9 Lu at 3.05–3.81 Å
Te ×4; neighbours 9 Lu at 3.01–3.41 Å
Te ×4; neighbours 7 Lu at 3.02–3.13 Å
Te ×4; neighbours 8 Lu at 3.05–3.12 Å
Volume 406.5 Å³ per formula unit, formation energy −1094 kJ/mol

LuTe3
Space group Cmcm (No. 63), 16 atoms in the conventional cell
Cell: a = 4.257 Å, b = 24.993 Å, c = 4.259 Å
Lu ×4; neighbours 9 Te at 3.09–3.25 Å, 4 Lu at 4.26 Å
Te ×4; neighbours 4 Te at 3.01 Å, 2 Lu at 3.25 Å
Te ×4; neighbours 4 Te at 3.01 Å, 2 Lu at 3.24 Å
Te ×4; neighbours 5 Lu at 3.09–3.14 Å
Volume 113.3 Å³ per formula unit, formation energy −377 kJ/mol

LuTe3
Space group P2_1/m (No. 11), 8 atoms in the conventional cell
Cell: a = 4.254 Å, b = 4.261 Å, c = 12.674 Å, β = 99.58 °
Lu ×2; neighbours 9 Te at 3.09–3.25 Å, 4 Lu at 4.25 Å
Te ×2; neighbours 4 Te at 3.01 Å, 2 Lu at 3.24 Å
Te ×2; neighbours 4 Te at 3.01 Å, 2 Lu at 3.25 Å
Te ×2; neighbours 5 Lu at 3.09–3.14 Å
Volume 113.3 Å³ per formula unit, formation energy −377 kJ/mol

LuTe
Space group P-6m2 (No. 187), 2 atoms in the conventional cell
Cell: a = 3.959 Å, c = 3.955 Å
Lu ×1; neighbours 6 Te at 3.02 Å, 8 Lu at 3.95 Å
Te ×1; neighbours 6 Lu at 3.02 Å
Volume 53.7 Å³ per formula unit, formation energy −259 kJ/mol
Same arrangement of atoms: MoN

LuTh
Space group R-3m (No. 166), 6 atoms in the conventional cell
Cell: a = 3.520 Å, c = 17.052 Å
Lu ×3; neighbours 6 Th at 3.49 Å, 6 Lu at 3.52 Å
Th ×3; neighbours 6 Lu at 3.49 Å, 6 Th at 3.52 Å
Volume 61.0 Å³ per formula unit, formation energy 2 kJ/mol
Same arrangement of atoms: NbPd, CrPt, NiPd, RhPt

LuTh3
Space group Pm-3m (No. 221), 4 atoms in the conventional cell
Cell: a = 5.016 Å
Lu ×1; neighbours 12 Th at 3.55 Å
Th ×3; neighbours 14 Th at 3.55–5.02 Å, 4 Lu at 3.55 Å
Volume 126.2 Å³ per formula unit, formation energy 2 kJ/mol
Same arrangement of atoms: Pu3Al, Er3Ga, Ta3Pb, Hf3Co